Relaxed crystal structures (calculated, ±0.03 eV/atom)

### MgV4O7F5
Space group P1 (No. 1), 17 atoms in the conventional cell
Cell: a = 5.132 Å, b = 5.224 Å, c = 8.639 Å, α = 74.85 °, β = 89.62 °, γ = 62.39 °
Mg ×1 at 0.6818 0.6200 0.8955; neighbours 3 F at 1.95–2.06 Å, 3 O at 1.96–2.18 Å
V ×1 at 0.2455 0.4970 0.7331; neighbours 4 O at 1.62–2.05 Å, 2 F at 1.96–2.02 Å
V ×1 at 0.4572 0.9962 0.4657; neighbours 4 O at 1.67–2.14 Å, 2 F at 2.04–2.32 Å
V ×1 at 0.7543 0.4716 0.2597; neighbours 3 O at 1.68–1.93 Å, 3 F at 1.88–2.15 Å
V ×1 at 0.0493 0.9930 0.9951; neighbours 3 O at 1.69–2.13 Å, 3 F at 1.89–2.07 Å
O ×1 at 0.2566 0.7410 0.8814; neighbours 2 V at 1.79–2.05 Å, 1 Mg at 1.96 Å
O ×1 at 0.2952 0.2615 0.6307; neighbours 2 V at 1.62–2.14 Å
O ×1 at 0.1401 0.2713 0.9281; neighbours 2 V at 1.69–2.01 Å, 1 Mg at 2.17 Å
O ×1 at 0.1740 0.2642 0.3237; neighbours 2 V at 1.68–1.91 Å
O ×1 at 0.7070 0.7708 0.3650; neighbours 2 V at 1.71–1.93 Å
O ×1 at 0.7697 0.2829 0.1271; neighbours 2 V at 1.68–2.13 Å, 1 Mg at 2.18 Å
O ×1 at 0.3204 0.7789 0.5707; neighbours 2 V at 1.67–1.93 Å
F ×1 at 0.6819 0.2367 0.4416; neighbours 2 V at 1.88–2.04 Å
F ×1 at 0.6814 0.2743 0.8225; neighbours 2 V at 2.02–2.07 Å, 1 Mg at 2.06 Å
F ×1 at 0.8129 0.7553 0.6930; neighbours 1 Mg at 1.95 Å, 2 V at 1.96–2.32 Å
F ×1 at 0.7949 0.7781 0.0517; neighbours 1 Mg at 1.97 Å, 2 V at 2.07–2.15 Å
F ×1 at 0.3152 0.7446 0.1869; neighbours 2 V at 1.89–2.02 Å
Volume 196.3 Å³ per formula unit, formation energy -2.690 eV/atom

### Tm2Te5O13
Space group P-1 (No. 2), 40 atoms in the conventional cell
Cell: a = 6.887 Å, b = 8.568 Å, c = 10.486 Å, α = 88.71 °, β = 86.63 °, γ = 74.91 °
Tm ×2 at 0.4470 0.4725 0.8202; neighbours 8 O at 2.27–2.59 Å
Tm ×2 at 0.0018 0.2618 0.7616; neighbours 7 O at 2.17–2.76 Å
Te ×2 at 0.2755 0.3930 0.4845; neighbours 3 O at 1.87–1.91 Å
Te ×2 at 0.4359 0.9034 0.3021; neighbours 4 O at 1.86–2.11 Å
Te ×2 at 0.2916 0.8796 0.9744; neighbours 3 O at 1.87–1.93 Å
Te ×2 at 0.8422 0.1953 0.3634; neighbours 3 O at 1.85–1.94 Å
Te ×2 at 0.1226 0.3486 0.1106; neighbours 3 O at 1.86–1.97 Å
O ×2 at 0.3126 0.7355 0.2883; neighbours 1 Te at 1.86 Å, 2 Tm at 2.25–2.35 Å
O ×2 at 0.6540 0.0159 0.8761; neighbours 2 Te at 1.93–2.05 Å
O ×2 at 0.3381 0.5120 0.6161; neighbours 1 Te at 1.87 Å, 1 Tm at 2.30 Å
O ×2 at 0.0594 0.8214 0.0369; neighbours 1 Te at 1.87 Å, 1 Tm at 2.27 Å
O ×2 at 0.3300 0.2248 0.7778; neighbours 1 Te at 1.86 Å, 2 Tm at 2.21–2.52 Å
O ×2 at 0.4634 0.1922 0.5189; neighbours 2 Te at 1.91–2.11 Å
O ×2 at 0.9371 0.9831 0.3105; neighbours 1 Te at 1.85 Å, 1 Tm at 2.17 Å
O ×2 at 0.4659 0.6718 0.9978; neighbours 1 Te at 1.89 Å, 2 Tm at 2.28–2.59 Å
O ×2 at 0.1237 0.4919 0.8929; neighbours 1 Te at 1.88 Å, 2 Tm at 2.28–2.76 Å
O ×2 at 0.9536 0.6512 0.4354; neighbours 1 Te at 1.87 Å, 1 Tm at 2.21 Å
O ×2 at 0.9361 0.7331 0.7187; neighbours 2 Te at 1.94–1.97 Å
O ×2 at 0.6682 0.2600 0.2313; neighbours 1 Te at 1.86 Å, 1 Tm at 2.28 Å
O ×2 at 0.7652 0.5035 0.8134; neighbours 1 Te at 1.86 Å, 2 Tm at 2.27–2.33 Å
Volume 298.2 Å³ per formula unit, formation energy -1.931 eV/atom